# Na3JCPO7, J = V, Mn, Fe, Co and Ni, space group P2_1/m (No. 11) (calculated, ±0.7 kcal/mol per atom)

| compound | a (Å) | b (Å) | c (Å) | β (°) | volume per formula unit (Å³) | J–O distance (Å) | energy of formation (kcal/mol) |
| --- | --- | --- | --- | --- | --- | --- | --- |
| Na3VCPO7 | 5.266 | 6.634 | 8.749 | 91.3 | 152.8 | 2.10 | -674 |
| Na3MnCPO7 | 5.211 | 6.620 | 8.925 | 90.0 | 154.0 | 2.05 | -683 |
| Na3FeCPO7 | 5.200 | 6.584 | 8.830 | 90.0 | 151.2 | 1.98 | -647 |
| Na3CoCPO7 | 5.238 | 6.499 | 8.782 | 90.5 | 149.5 | 2.00 | -637 |
| Na3NiCPO7 | 5.237 | 6.459 | 8.707 | 90.7 | 147.3 | 1.99 | -634 |